# Relaxed crystal structures (computed, ±1.2 kcal/mol per atom)

### Mn5Si2O10
Space group P2_1/c (No. 14), 34 atoms in the conventional cell
Cell: a = 7.873 Å, b = 4.792 Å, c = 10.493 Å, β = 107.20 °
Mn ×4 at 0.2918 0.5247 0.6690
Mn ×4 at 0.0740 0.5162 0.8962
Mn ×2 at 0.5000 0.5000 0.0000
Si ×4 at 0.2884 0.0765 0.8588
O ×4 at 0.3012 0.2096 0.0045
O ×4 at 0.1155 0.2382 0.7586
O ×4 at 0.4590 0.2103 0.8230
O ×4 at 0.2754 0.7377 0.8584
O ×4 at 0.0966 0.8019 0.5584
Volume 189.1 Å³ per formula unit, formation energy -970 kcal/mol

### LiH7BN
Space group Pnma (No. 62), 40 atoms in the conventional cell
Cell: a = 5.736 Å, b = 4.396 Å, c = 14.046 Å
Li ×4 at 0.3759 0.7500 0.4262
B ×4 at 0.4232 0.7500 0.5994
H ×4 at 0.1082 0.7500 0.2808
H ×8 at 0.9726 0.9330 0.3644
H ×4 at 0.2406 0.7500 0.5544
H ×4 at 0.5901 0.7500 0.5447
H ×8 at 0.4309 0.9741 0.6500
N ×4 at 0.0763 0.7500 0.3519
Volume 88.5 Å³ per formula unit, formation energy -86 kcal/mol

### Na2CuYF6
Space group Fm-3m (No. 225), 40 atoms in the conventional cell
Cell: a = 8.615 Å
Na ×8 at 0.2500 0.7500 0.7500
Y ×4 at 0.5000 0.5000 0.0000
Cu ×4 at 0.5000 0.0000 0.0000
F ×24 at 0.0000 0.5000 0.7473
Volume 159.8 Å³ per formula unit, formation energy -686 kcal/mol
Same arrangement of atoms: Na2TlCuCl6, Na2HgMnF6